Relaxed crystal structure (computed, ±0.05 eV/atom)

Ce2PdGa7
Space group P4mm (No. 99), 10 atoms in the conventional cell
Cell: a = 4.286 Å, c = 10.579 Å
Ce ×1 at 0.5000 0.5000 0.9935
Ce ×1 at 0.0000 0.0000 0.4880
Ga ×2 at 0.5000 0.0000 0.2438
Ga ×2 at 0.0000 0.5000 0.7512
Ga ×1 at 0.5000 0.5000 0.6166
Ga ×1 at 0.5000 0.5000 0.3865
Ga ×1 at 0.0000 0.0000 0.8982
Pd ×1 at 0.0000 0.0000 0.1272
Volume 194.3 Å³ per formula unit, formation energy −0.707 eV/atom